T4Ge3S12 (R3c), T = La, Ce, Pr, Nd, Sm and Gd (calculated, ±0.03 eV/atom)

compound,a (Å),c (Å),formation energy from the elements (eV/atom)
La4Ge3S12,19.382,8.063,-1.566
Ce4Ge3S12,19.278,7.981,-1.541
Pr4Ge3S12,19.199,7.937,-1.512
Nd4Ge3S12,19.148,7.900,-1.508
Sm4Ge3S12,19.073,7.838,-1.483
Gd4Ge3S12,19.002,7.770,-1.469


Lowest-energy products of mixtures of solids, 0 K

12 GeS + 6 Dy2S3 → 6 Ge + GeS2 + Dy12Ge5S28   -1.32 ± 1.4 eV
4 PuS2 + Ru → 2 Pu2S3 + RuS2   -2.21 ± 1.1 eV
2 PbSe + P2Se5 → Se + 2 PbPSe3   -1.11 ± 0.4 eV
FeBr3 + La → Fe + LaBr3   -6.55 ± 0.1 eV
3 NiS + 2 La → 3 Ni + La2S3   -9.60 ± 0.3 eV
4 RhF3 + 3 U → 4 Rh + 3 UF4   -33.44 ± 0.4 eV